# Crystal structures (computed, machine-learned potential, ±5 kJ/mol per atom)

Ag2H2IOF
Space group P2_1 (No. 4), 14 atoms in the conventional cell
Cell: a = 4.725 Å, b = 7.738 Å, c = 6.402 Å, β = 91.20 °
Ag ×2 at 0.5100 0.4863 0.7843; neighbours 1 F at 2.33 Å, 1 O at 2.34 Å, 2 I at 2.83 Å
Ag ×2 at 0.5085 0.9671 0.7847; neighbours 1 O at 2.31 Å, 1 F at 2.35 Å, 2 I at 2.82–2.85 Å
H ×2 at 0.2021 0.2608 0.5051; neighbours 1 O at 0.99 Å
H ×2 at 0.0466 0.4473 0.5004; neighbours 1 O at 0.99 Å
I ×2 at 0.8264 0.2273 0.9996; neighbours 4 Ag at 2.82–2.85 Å
O ×2 at 0.2321 0.3874 0.5026; neighbours 2 H at 0.99 Å, 2 Ag at 2.31–2.34 Å
F ×2 at 0.2206 0.0611 0.5027; neighbours 2 Ag at 2.33–2.35 Å
Volume 117.0 Å³ per formula unit, formation energy -612 kJ/mol

MgFe4S6O46
Space group P1 (No. 1), 57 atoms in the conventional cell
Cell: a = 8.584 Å, b = 9.054 Å, c = 13.068 Å, α = 81.45 °, β = 83.32 °, γ = 65.13 °
Mg ×1 at 0.8735 0.8108 0.0040; neighbours 6 O at 1.92–2.18 Å
Fe ×1 at 0.4053 0.2324 0.2742; neighbours 5 O at 1.99–2.16 Å
Fe ×1 at 0.6543 0.7262 0.7818; neighbours 6 O at 1.92–2.12 Å
Fe ×1 at 0.0997 0.2945 0.6612; neighbours 6 O at 1.94–2.38 Å
Fe ×1 at 0.9863 0.6972 0.3433; neighbours 6 O at 1.92–2.45 Å
S ×1 at 0.3762 0.9933 0.7974; neighbours 4 O at 1.42–1.52 Å
S ×1 at 0.6868 0.9868 0.2153; neighbours 4 O at 1.46–1.49 Å
S ×1 at 0.2770 0.3690 0.4452; neighbours 4 O at 1.47–1.49 Å
S ×1 at 0.8742 0.6530 0.5751; neighbours 4 O at 1.42–1.50 Å
S ×1 at 0.0986 0.5506 0.1736; neighbours 4 O at 1.45–1.51 Å
S ×1 at 0.8934 0.3461 0.8264; neighbours 4 O at 1.42–1.52 Å
O ×1 at 0.2804 0.0826 0.7039; neighbours 1 S at 1.48 Å, 1 Fe at 1.94 Å
O ×1 at 0.8361 0.9123 0.2818; neighbours 1 S at 1.49 Å, 1 Fe at 1.94 Å
O ×1 at 0.5581 0.9757 0.7775; neighbours 1 S at 1.50 Å, 1 Fe at 2.05 Å
O ×1 at 0.5314 0.9800 0.2733; neighbours 1 S at 1.48 Å, 1 Fe at 2.08 Å
O ×1 at 0.6476 0.1612 0.1876; neighbours 1 S at 1.47 Å, 1 Fe at 2.14 Å
O ×1 at 0.4026 0.8159 0.8019; neighbours 1 S at 1.52 Å, 1 Fe at 1.96 Å
O ×1 at 0.7304 0.8982 0.1241; neighbours 1 S at 1.46 Å, 1 Mg at 1.92 Å
O ×1 at 0.2937 0.0664 0.8892; neighbours 1 S at 1.42 Å
O ×1 at 0.1786 0.5495 0.4235; neighbours 1 S at 1.49 Å, 1 Fe at 1.93 Å
O ×1 at 0.9240 0.4735 0.5786; neighbours 1 S at 1.49 Å, 1 Fe at 1.97 Å
O ×1 at 0.2763 0.3265 0.5585; neighbours 1 S at 1.47 Å, 1 Fe at 1.99 Å
O ×1 at 0.8331 0.7230 0.4652; neighbours 1 S at 1.50 Å, 1 Fe at 1.92 Å
O ×1 at 0.4527 0.3257 0.3988; neighbours 1 S at 1.47 Å, 1 Fe at 2.09 Å
O ×1 at 0.7057 0.7230 0.6351; neighbours 1 S at 1.49 Å, 1 Fe at 1.92 Å
O ×1 at 0.2022 0.2813 0.3951; neighbours 1 S at 1.47 Å, 1 Fe at 2.16 Å
O ×1 at 0.0011 0.6910 0.6119; neighbours 1 S at 1.42 Å
O ×1 at 0.0281 0.5992 0.0720; neighbours 1 S at 1.45 Å, 1 Mg at 1.96 Å
O ×1 at 0.9038 0.2678 0.9293; neighbours 1 S at 1.42 Å
O ×1 at 0.9122 0.2394 0.7449; neighbours 1 S at 1.49 Å, 1 Fe at 2.03 Å
O ×1 at 0.1499 0.6733 0.2060; neighbours 1 S at 1.48 Å, 1 Fe at 2.12 Å
O ×1 at 0.9626 0.5478 0.2570; neighbours 1 S at 1.51 Å, 1 Fe at 1.97 Å
O ×1 at 0.0370 0.4015 0.7896; neighbours 1 S at 1.52 Å, 1 Fe at 1.97 Å
O ×1 at 0.2427 0.3900 0.1719; neighbours 1 S at 1.46 Å, 1 Fe at 1.99 Å
O ×1 at 0.7269 0.4939 0.8149; neighbours 1 S at 1.50 Å, 1 Fe at 1.92 Å
O ×1 at 0.4115 0.5583 0.6580; neighbours 1 O at 1.21 Å
O ×1 at 0.5136 0.6199 0.2727; neighbours 1 O at 1.21 Å
O ×1 at 0.5067 0.6903 0.1863; neighbours 1 O at 1.21 Å
O ×1 at 0.3417 0.5009 0.7277; neighbours 1 O at 1.21 Å
O ×1 at 0.6864 0.0780 0.5562; neighbours 1 O at 1.21 Å
O ×1 at 0.4215 0.9172 0.4963; neighbours 1 O at 1.21 Å
O ×1 at 0.9324 0.2751 0.1608; neighbours 1 O at 1.20 Å
O ×1 at 0.7270 0.7305 0.9309; neighbours 1 O at 1.35 Å, 1 Mg at 2.07 Å, 1 Fe at 2.12 Å
O ×1 at 0.0480 0.1277 0.5562; neighbours 1 O at 1.20 Å, 1 Fe at 2.38 Å
O ×1 at 0.1228 0.8714 0.3794; neighbours 1 O at 1.20 Å, 1 Fe at 2.45 Å
O ×1 at 0.7517 0.0468 0.9129; neighbours 1 O at 1.29 Å, 1 Mg at 2.18 Å
O ×1 at 0.0963 0.8679 0.9963; neighbours 1 O at 1.30 Å, 1 Mg at 2.17 Å
O ×1 at 0.0577 0.9942 0.5930; neighbours 1 O at 1.20 Å
O ×1 at 0.1181 0.9928 0.3251; neighbours 1 O at 1.20 Å
O ×1 at 0.8056 0.3937 0.1344; neighbours 1 O at 1.20 Å
O ×1 at 0.8549 0.7315 0.8601; neighbours 1 O at 1.35 Å, 1 Fe at 2.12 Å, 1 Mg at 2.15 Å
O ×1 at 0.6085 0.1466 0.9534; neighbours 2 O at 1.24–1.29 Å
O ×1 at 0.0831 0.9722 0.0583; neighbours 2 O at 1.23–1.30 Å
O ×1 at 0.6628 0.1960 0.5985; neighbours 1 O at 1.21 Å
O ×1 at 0.4519 0.7835 0.4728; neighbours 1 O at 1.21 Å
O ×1 at 0.2202 0.9680 0.0818; neighbours 1 O at 1.23 Å
O ×1 at 0.5349 0.2789 0.9003; neighbours 1 O at 1.24 Å
Volume 909.6 Å³ per formula unit, formation energy -5038 kJ/mol

KSnS4
Space group P2_1/c (No. 14), 48 atoms in the conventional cell
Cell: a = 9.474 Å, b = 9.984 Å, c = 14.269 Å, β = 111.37 °
K ×4 at 0.3516 0.3644 0.2016; neighbours 8 S at 3.14–3.96 Å
K ×4 at 0.8728 0.2740 0.4079; neighbours 10 S at 3.29–3.90 Å
Sn ×4 at 0.4851 0.1714 0.0177; neighbours 5 S at 2.39–2.90 Å
Sn ×4 at 0.3094 0.0006 0.4041; neighbours 6 S at 2.53–2.58 Å
S ×4 at 0.2411 0.2753 0.9638; neighbours 2 Sn at 2.39–2.56 Å, 2 K at 3.29–3.32 Å
S ×4 at 0.5814 0.0424 0.9129; neighbours 2 Sn at 2.39–2.53 Å, 2 K at 3.15–3.34 Å
S ×4 at 0.4343 0.8998 0.5779; neighbours 3 Sn at 2.53–2.90 Å, 2 K at 3.21–3.46 Å
S ×4 at 0.2115 0.0674 0.2175; neighbours 1 S at 2.05 Å, 1 Sn at 2.57 Å, 2 K at 3.29–3.37 Å
S ×4 at 0.6548 0.2722 0.1684; neighbours 2 Sn at 2.39–2.58 Å, 2 K at 3.21–3.29 Å
S ×4 at 0.0002 0.1437 0.1935; neighbours 2 S at 2.05–2.07 Å, 3 K at 3.89–3.96 Å
S ×4 at 0.0401 0.3440 0.2323; neighbours 2 S at 2.05–2.07 Å, 2 K at 3.14–3.49 Å
S ×4 at 0.9552 0.4427 0.0970; neighbours 1 S at 2.05 Å, 1 Sn at 2.57 Å, 3 K at 3.32–3.70 Å
Volume 157.1 Å³ per formula unit, formation energy -405 kJ/mol

Li4Co13O28
Space group P1 (No. 1), 45 atoms in the conventional cell
Cell: a = 7.369 Å, b = 8.074 Å, c = 8.307 Å, α = 102.35 °, β = 104.60 °, γ = 105.29 °
Li ×1 at 0.1111 0.2008 0.1951; neighbours 4 O at 1.92–1.95 Å
Li ×1 at 0.9975 0.4948 0.0089; neighbours 6 O at 1.96–2.11 Å
Li ×1 at 0.7783 0.8676 0.6414; neighbours 6 O at 1.99–2.33 Å
Li ×1 at 0.0785 0.7283 0.7931; neighbours 6 O at 2.02–2.28 Å
Co ×1 at 0.7197 0.1385 0.8650; neighbours 6 O at 1.77–1.91 Å
Co ×1 at 0.3596 0.0773 0.9416; neighbours 6 O at 1.80–1.88 Å
Co ×1 at 0.0756 0.2103 0.7960; neighbours 6 O at 1.78–1.93 Å
Co ×1 at 0.7830 0.3444 0.6386; neighbours 6 O at 1.85–1.91 Å
Co ×1 at 0.4343 0.2907 0.7246; neighbours 6 O at 1.85–1.88 Å
Co ×1 at 0.1454 0.4277 0.5767; neighbours 6 O at 1.85–1.88 Å
Co ×1 at 0.5022 0.4961 0.5017; neighbours 6 O at 1.86–1.89 Å
Co ×1 at 0.8552 0.5584 0.4221; neighbours 6 O at 1.85–1.88 Å
Co ×1 at 0.5686 0.7020 0.2781; neighbours 6 O at 1.85–1.89 Å
Co ×1 at 0.2219 0.6531 0.3692; neighbours 6 O at 1.84–1.91 Å
Co ×1 at 0.9316 0.7887 0.2135; neighbours 6 O at 1.77–1.91 Å
Co ×1 at 0.6464 0.9222 0.0677; neighbours 6 O at 1.81–1.92 Å
Co ×1 at 0.2894 0.8669 0.1515; neighbours 6 O at 1.78–1.93 Å
O ×1 at 0.9043 0.9982 0.2024; neighbours 2 Co at 1.77–1.81 Å, 1 Li at 1.94 Å
O ×1 at 0.8005 0.1237 0.6655; neighbours 3 Co at 1.88–1.90 Å, 1 Li at 1.99 Å
O ×1 at 0.4454 0.0703 0.7458; neighbours 3 Co at 1.85–1.88 Å
O ×1 at 0.9870 0.2454 0.9822; neighbours 2 Co at 1.82 Å, 2 Li at 1.93–1.96 Å
O ×1 at 0.2987 0.0861 0.1395; neighbours 2 Co at 1.78–1.80 Å, 1 Li at 1.95 Å
O ×1 at 0.7095 0.3660 0.8399; neighbours 3 Co at 1.87–1.91 Å, 1 Li at 2.07 Å
O ×1 at 0.6342 0.1491 0.0580; neighbours 3 Co at 1.86–1.88 Å
O ×1 at 0.3494 0.3008 0.9189; neighbours 3 Co at 1.87 Å
O ×1 at 0.5129 0.2745 0.5245; neighbours 3 Co at 1.85–1.88 Å
O ×1 at 0.1639 0.2100 0.6016; neighbours 3 Co at 1.85–1.89 Å
O ×1 at 0.8738 0.3404 0.4493; neighbours 3 Co at 1.86 Å
O ×1 at 0.0556 0.4369 0.7702; neighbours 3 Co at 1.88–1.93 Å, 2 Li at 2.11–2.28 Å
O ×1 at 0.4180 0.5108 0.6964; neighbours 3 Co at 1.86 Å
O ×1 at 0.7789 0.5760 0.6224; neighbours 3 Co at 1.88–1.91 Å, 2 Li at 2.15–2.33 Å
O ×1 at 0.2303 0.4221 0.3824; neighbours 3 Co at 1.86–1.91 Å, 1 Li at 1.92 Å
O ×1 at 0.5838 0.4816 0.3052; neighbours 3 Co at 1.85–1.87 Å
O ×1 at 0.9525 0.5634 0.2371; neighbours 3 Co at 1.86–1.91 Å, 1 Li at 1.99 Å
O ×1 at 0.1265 0.6509 0.5589; neighbours 3 Co at 1.88 Å, 1 Li at 2.06 Å
O ×1 at 0.8392 0.7834 0.4071; neighbours 3 Co at 1.87–1.90 Å, 1 Li at 2.12 Å
O ×1 at 0.4976 0.7228 0.4834; neighbours 3 Co at 1.88–1.89 Å, 1 Li at 2.02 Å
O ×1 at 0.6571 0.6975 0.0875; neighbours 3 Co at 1.86–1.88 Å
O ×1 at 0.3651 0.8482 0.9506; neighbours 3 Co at 1.88–1.92 Å, 1 Li at 2.02 Å
O ×1 at 0.2949 0.6342 0.1690; neighbours 3 Co at 1.86–1.93 Å, 1 Li at 2.10 Å
O ×1 at 0.7043 0.9164 0.8668; neighbours 2 Co at 1.77–1.82 Å, 1 Li at 2.07 Å
O ×1 at 0.0255 0.7553 0.0299; neighbours 2 Co at 1.82 Å, 2 Li at 2.02–2.08 Å
O ×1 at 0.5620 0.9264 0.2634; neighbours 3 Co at 1.85–1.88 Å
O ×1 at 0.2049 0.8711 0.3463; neighbours 3 Co at 1.84–1.89 Å
O ×1 at 0.0963 0.9959 0.7999; neighbours 2 Co at 1.78–1.85 Å, 2 Li at 2.12–2.21 Å
Volume 440.1 Å³ per formula unit, formation energy -4918 kJ/mol

---

# Crystal structures (±0.7 kcal/mol per atom)

Ag3SI
Space group R32 (No. 155), 15 atoms in the conventional cell
Cell: a = 6.982 Å, c = 8.372 Å
Ag ×9 at 0.5765 0.5765 0.5000; neighbours 2 S at 2.51 Å, 3 I at 2.96–3.48 Å
S ×3 at 0.0000 0.0000 0.0000; neighbours 6 Ag at 2.51 Å
I ×3 at 0.0000 0.0000 0.5000; neighbours 9 Ag at 2.96–3.48 Å
Volume 117.8 Å³ per formula unit, formation energy -18 kcal/mol

Ag3SI3
Space group P1 (No. 1), 7 atoms in the conventional cell
Cell: a = 4.792 Å, b = 7.035 Å, c = 7.111 Å, α = 118.55 °, β = 96.50 °, γ = 90.58 °
Ag ×1 at 0.4522 0.2463 0.7934; neighbours 1 S at 2.47 Å, 3 I at 2.69–3.21 Å
Ag ×1 at 0.9530 0.5218 0.4761; neighbours 1 S at 2.51 Å, 3 I at 2.80–2.95 Å
Ag ×1 at 0.7438 0.8611 0.3697; neighbours 1 S at 2.53 Å, 3 I at 2.81–2.92 Å
S ×1 at 0.0903 0.1849 0.4898; neighbours 1 I at 2.43 Å, 3 Ag at 2.47–2.53 Å
I ×1 at 0.9311 0.4675 0.0446; neighbours 4 Ag at 2.69–3.21 Å
I ×1 at 0.5062 0.7668 0.6614; neighbours 4 Ag at 2.80–3.06 Å
I ×1 at 0.3234 0.0291 0.1680; neighbours 1 S at 2.43 Å, 1 Ag at 2.92 Å
Volume 208.6 Å³ per formula unit, formation energy -26 kcal/mol

Ag3SI
Space group P2_1 (No. 4), 10 atoms in the conventional cell
Cell: a = 4.544 Å, b = 4.769 Å, c = 10.664 Å, β = 91.80 °
Ag ×2 at 0.6921 0.5222 0.7027; neighbours 2 S at 2.53–2.55 Å, 2 I at 2.90–3.25 Å
Ag ×2 at 0.9462 0.0242 0.8324; neighbours 1 S at 2.56 Å, 3 I at 2.84–3.07 Å
Ag ×2 at 0.1434 0.2075 0.5548; neighbours 3 S at 2.49–2.60 Å
S ×2 at 0.3379 0.5200 0.3786; neighbours 6 Ag at 2.49–2.60 Å
I ×2 at 0.2582 0.5259 0.8961; neighbours 5 Ag at 2.84–3.25 Å
Volume 115.5 Å³ per formula unit, formation energy -20 kcal/mol

Ag3SI
Space group P1 (No. 1), 10 atoms in the conventional cell
Cell: a = 4.845 Å, b = 6.879 Å, c = 6.882 Å, α = 92.11 °, β = 91.15 °, γ = 90.63 °
Ag ×1 at 0.4344 0.5170 0.7735; neighbours 2 S at 2.53–2.58 Å, 3 I at 2.99–3.33 Å
Ag ×1 at 0.5621 0.0873 0.6634; neighbours 2 S at 2.52–2.60 Å, 2 I at 2.86–3.16 Å
Ag ×1 at 0.4334 0.9502 0.2322; neighbours 2 S at 2.49–2.53 Å, 3 I at 3.07–3.54 Å
Ag ×1 at 0.5561 0.5051 0.2171; neighbours 2 S at 2.49 Å, 4 I at 3.03–3.62 Å
Ag ×1 at 0.0698 0.8309 0.5688; neighbours 2 S at 2.54 Å, 2 I at 3.08–3.14 Å
Ag ×1 at 0.9315 0.1523 0.0614; neighbours 2 S at 2.50–2.53 Å, 2 I at 3.00–3.07 Å
S ×1 at 0.5672 0.7383 0.5038; neighbours 6 Ag at 2.49–2.60 Å
S ×1 at 0.4347 0.2222 0.9951; neighbours 6 Ag at 2.49–2.58 Å
I ×1 at 0.9894 0.7209 0.9935; neighbours 8 Ag at 2.99–3.54 Å
I ×1 at 0.0214 0.2759 0.4912; neighbours 8 Ag at 2.86–3.62 Å
Volume 114.6 Å³ per formula unit, formation energy -19 kcal/mol